## Relaxed crystal structure (calculated, from a machine-learned potential, ±0.07 eV/atom)

Be51U4B
Space group R-3 (No. 148), 168 atoms in the conventional cell
Cell: a = 7.163 Å, c = 35.102 Å
U ×6 at 0.6667 0.3333 0.9586
U ×6 at 0.3333 0.6667 0.7914
Be ×18 at 0.4887 0.8570 0.7142
Be ×18 at 0.8242 0.5273 0.8819
Be ×18 at 0.6383 0.7066 0.6766
Be ×18 at 0.9787 0.3739 0.8435
Be ×18 at 0.3697 0.8615 0.9656
Be ×18 at 0.0370 0.1946 0.7983
Be ×18 at 0.2730 0.9600 0.7397
Be ×18 at 0.6043 0.6259 0.9068
Be ×3 at 0.6667 0.3333 0.8333
Be ×6 at 0.0000 0.0000 0.7496
B ×3 at 0.0000 0.0000 0.0000
Volume 519.9 Å³ per formula unit, formation energy -0.138 eV/atom